Crystal structures (computed, from a machine-learned potential, ±0.03 eV per atom)

TlNbO3
Space group Cc (No. 9), 80 atoms in the conventional cell
Cell: a = 13.007 Å, b = 7.531 Å, c = 12.943 Å, β = 109.04 °
Nb ×4 at 0.0122 0.0157 0.0020; neighbours 6 O at 1.91–2.09 Å
Nb ×4 at 0.7567 0.2554 0.9873; neighbours 6 O at 1.89–2.10 Å
Nb ×4 at 0.0086 0.5193 0.0077; neighbours 6 O at 1.88–2.13 Å
Nb ×4 at 0.9904 0.2482 0.2495; neighbours 6 O at 1.88–2.13 Å
Tl ×4 at 0.2436 0.4949 0.2470; neighbours 6 O at 2.64–2.87 Å
Tl ×4 at 0.9567 0.7303 0.2489; neighbours 6 O at 2.52–3.12 Å
Tl ×4 at 0.7212 0.4454 0.2543; neighbours 6 O at 2.56–3.07 Å
Tl ×4 at 0.2558 0.7379 0.5007; neighbours 6 O at 2.70–2.81 Å
O ×4 at 0.1577 0.5699 0.0292; neighbours 2 Nb at 1.91–2.09 Å, 2 Tl at 2.73 Å
O ×4 at 0.0318 0.0671 0.1524; neighbours 2 Nb at 1.92–2.04 Å, 2 Tl at 2.56–3.12 Å
O ×4 at 0.9722 0.0631 0.3431; neighbours 2 Nb at 1.91–2.04 Å, 2 Tl at 2.77–2.87 Å
O ×4 at 0.6593 0.4413 0.0326; neighbours 2 Nb at 1.91–2.10 Å, 2 Tl at 2.72–2.81 Å
O ×4 at 0.1593 0.2419 0.3406; neighbours 2 Nb at 1.91–2.13 Å, 2 Tl at 2.68–2.73 Å
O ×4 at 0.9717 0.7550 0.0284; neighbours 2 Nb at 1.88–2.09 Å, 2 Tl at 2.71–2.93 Å
O ×4 at 0.0324 0.4413 0.1554; neighbours 2 Nb at 1.93–2.08 Å, 2 Tl at 2.64–2.82 Å
O ×4 at 0.8465 0.2507 0.1539; neighbours 2 Nb at 1.88–2.09 Å, 2 Tl at 2.81–2.83 Å
O ×4 at 0.0327 0.7457 0.4630; neighbours 2 Nb at 1.91–2.13 Å, 2 Tl at 2.62–2.78 Å
O ×4 at 0.8476 0.5600 0.4684; neighbours 2 Nb at 1.89–2.07 Å, 2 Tl at 2.79–2.86 Å
O ×4 at 0.9710 0.4338 0.3432; neighbours 2 Nb at 1.92–2.05 Å, 2 Tl at 2.52–3.07 Å
O ×4 at 0.3465 0.4313 0.4661; neighbours 2 Nb at 1.90–2.09 Å, 2 Tl at 2.70–2.75 Å
Volume 74.9 Å³ per formula unit, formation energy -11.27 eV per formula unit

---

Tl3Nb3O10
Space group Cc (No. 9), 128 atoms in the conventional cell
Cell: a = 10.501 Å, b = 10.523 Å, c = 16.914 Å, β = 107.47 °
Nb ×4 at 0.0489 0.5170 0.0872; neighbours 6 O at 1.88–2.13 Å
Nb ×4 at 0.7798 0.7496 0.0765; neighbours 6 O at 1.87–2.11 Å
Nb ×4 at 0.8852 0.9863 0.2503; neighbours 6 O at 1.87–2.18 Å
Nb ×4 at 0.6134 0.7591 0.2471; neighbours 6 O at 1.88–2.17 Å
Nb ×4 at 0.7237 0.5027 0.4148; neighbours 6 O at 1.85–2.15 Å
Nb ×4 at 0.9593 0.2368 0.4157; neighbours 6 O at 1.89–2.06 Å
Tl ×4 at 0.8010 0.2498 0.0832; neighbours 7 O at 2.59–2.93 Å
Tl ×4 at 0.5317 0.5069 0.0815; neighbours 7 O at 2.64–2.82 Å
Tl ×4 at 0.8632 0.5313 0.2398; neighbours 8 O at 2.13–3.12 Å
Tl ×4 at 0.1527 0.7512 0.2606; neighbours 8 O at 2.11–3.05 Å
Tl ×4 at 0.2094 0.4910 0.4168; neighbours 7 O at 2.60–2.90 Å
Tl ×4 at 0.9516 0.7603 0.4190; neighbours 7 O at 2.63–2.88 Å
O ×4 at 0.9278 0.6197 0.1287; neighbours 2 Nb at 1.95–2.06 Å, 2 Tl at 2.37–3.05 Å
O ×4 at 0.7253 0.3823 0.1901; neighbours 4 Tl at 2.11–2.64 Å
O ×4 at 0.8961 0.8762 0.1657; neighbours 2 Nb at 1.87–2.11 Å, 2 Tl at 2.68–3.00 Å
O ×4 at 0.7110 0.6851 0.1698; neighbours 2 Nb at 2.04 Å, 2 Tl at 2.33–2.76 Å
O ×4 at 0.2038 0.5734 0.1700; neighbours 2 Nb at 1.89–2.18 Å, 2 Tl at 2.58–2.75 Å
O ×4 at 0.0166 0.3792 0.1698; neighbours 2 Nb at 1.88–2.11 Å, 2 Tl at 2.67–2.78 Å
O ×4 at 0.4789 0.6286 0.2131; neighbours 2 Nb at 1.93–1.99 Å, 2 Tl at 2.74–2.77 Å
O ×4 at 0.7673 0.8772 0.2882; neighbours 2 Nb at 1.93–1.99 Å, 2 Tl at 2.71–2.75 Å
O ×4 at 0.0430 0.9314 0.3294; neighbours 2 Nb at 1.88–2.15 Å, 2 Tl at 2.66–2.71 Å
O ×4 at 0.3474 0.6275 0.3317; neighbours 2 Nb at 1.93–2.14 Å, 2 Tl at 2.42–2.74 Å
O ×4 at 0.0448 0.3124 0.3368; neighbours 2 Nb at 1.95–1.98 Å, 2 Tl at 2.64–3.12 Å
O ×4 at 0.7365 0.6194 0.3297; neighbours 2 Nb at 1.93–2.17 Å, 2 Tl at 2.48–2.74 Å
O ×4 at 0.0355 0.6322 0.3109; neighbours 4 Tl at 2.11–2.63 Å
O ×4 at 0.8062 0.3654 0.3717; neighbours 2 Nb at 1.94–2.06 Å, 2 Tl at 2.40–3.03 Å
O ×4 at 0.5989 0.6171 0.4516; neighbours 2 Nb at 1.89–2.01 Å, 2 Tl at 2.82–2.93 Å
O ×4 at 0.0555 0.3699 0.5026; neighbours 2 Nb at 1.88–2.06 Å, 2 Tl at 2.78–2.82 Å
O ×4 at 0.8744 0.5533 0.4976; neighbours 2 Nb at 1.85–2.13 Å, 2 Tl at 2.77–2.80 Å
O ×4 at 0.8765 0.1907 0.5021; neighbours 2 Nb at 1.94–1.97 Å, 2 Tl at 2.73–2.84 Å
O ×4 at 0.6897 0.3707 0.4982; neighbours 2 Nb at 1.87–2.09 Å, 2 Tl at 2.72–2.79 Å
O ×4 at 0.1433 0.6240 0.5494; neighbours 2 Nb at 1.91–1.99 Å, 2 Tl at 2.88–2.90 Å
Volume 222.9 Å³ per formula unit, formation energy -34.86 eV per formula unit

---

Tl4Nb4O13
Space group Cm (No. 8), 42 atoms in the conventional cell
Cell: a = 13.008 Å, b = 7.626 Å, c = 7.689 Å, β = 126.01 °
Nb ×2 at 0.8776 0.0000 0.1039; neighbours 6 O at 1.85–2.18 Å
Nb ×4 at 0.6221 0.7390 0.0987; neighbours 6 O at 1.85–2.16 Å
Nb ×2 at 0.8577 0.0000 0.5812; neighbours 6 O at 1.85–2.22 Å
Tl ×2 at 0.8584 0.5000 0.6178; neighbours 7 O at 2.41–2.86 Å
Tl ×4 at 0.1412 0.7793 0.6589; neighbours 7 O at 2.58–3.01 Å
Tl ×2 at 0.4867 0.0000 0.2468; neighbours 6 O at 1.96–3.01 Å
O ×4 at 0.7414 0.8226 0.0616; neighbours 2 Nb at 1.85–2.10 Å, 1 Tl at 2.67 Å
O ×4 at 0.9945 0.8199 0.8120; neighbours 2 Nb at 1.87–2.12 Å, 2 Tl at 2.79–2.86 Å
O ×4 at 0.7358 0.8209 0.4198; neighbours 2 Nb at 1.90–2.09 Å, 3 Tl at 2.83–3.01 Å
O ×2 at 0.9253 0.0000 0.4268; neighbours 2 Nb at 1.85–2.18 Å, 2 Tl at 2.83 Å
O ×2 at 0.5456 0.0000 0.0524; neighbours 2 Tl at 2.04–2.74 Å, 2 Nb at 2.16 Å
O ×2 at 0.3102 0.5000 0.8147; neighbours 2 Nb at 1.85–2.22 Å, 2 Tl at 2.78 Å
O ×4 at 0.4913 0.3088 0.1783; neighbours 2 Nb at 1.91–2.15 Å, 2 Tl at 2.42–3.01 Å
O ×2 at 0.0027 0.5000 0.5171; neighbours 4 Tl at 1.96–2.58 Å
O ×2 at 0.1809 0.0000 0.1805; neighbours 2 Nb at 1.93 Å, 1 Tl at 2.74 Å
Volume 308.5 Å³ per formula unit, formation energy -45.09 eV per formula unit